# Relaxed crystal structures (calculated, machine-learned potential, ±0.03 eV per atom)

### Ca2TaSbO6
Space group Pm (No. 6), 20 atoms in the conventional cell
Cell: a = 5.777 Å, b = 7.674 Å, c = 6.062 Å, β = 93.15 °
Ca ×1 at 0.5149 0.0000 0.4420
Ca ×1 at 0.4263 0.5000 0.4329
Ca ×1 at 0.0521 0.0000 0.0422
Ca ×1 at 0.9745 0.5000 0.9888
Ta ×2 at 0.9842 0.2543 0.5154
Sb ×2 at 0.5181 0.2633 0.9309
O ×2 at 0.6859 0.2789 0.3972
O ×2 at 0.1302 0.7002 0.2504
O ×2 at 0.3104 0.8043 0.6746
O ×2 at 0.8392 0.2043 0.8319
O ×1 at 0.5986 0.5000 0.7750
O ×1 at 0.9702 0.0000 0.4442
O ×1 at 0.4724 0.0000 0.0548
O ×1 at 0.0549 0.5000 0.6201
Volume 134.2 Å³ per formula unit, formation energy -27.99 eV per formula unit

---

### Ca2TiSbO6
Space group P-1 (No. 2), 10 atoms in the conventional cell
Cell: a = 5.483 Å, b = 5.498 Å, c = 5.503 Å, α = 119.44 °, β = 119.47 °, γ = 90.66 °
Ca ×2 at 0.2463 0.7451 0.4792
Ti ×1 at 0.5000 0.5000 0.0000
Sb ×1 at 0.0000 0.0000 0.0000
O ×2 at 0.6992 0.8143 0.5148
O ×2 at 0.2007 0.3014 0.0009
O ×2 at 0.2322 0.7489 0.8922
Volume 118.6 Å³ per formula unit, formation energy -28.26 eV per formula unit

---

### Ca2TiSbO6
Space group P1 (No. 1), 20 atoms in the conventional cell
Cell: a = 5.437 Å, b = 5.642 Å, c = 8.039 Å, α = 91.57 °, β = 90.40 °, γ = 90.07 °
Ca ×1 at 0.4958 0.4550 0.2397
Ca ×1 at 0.5219 0.5561 0.7381
Ca ×1 at 0.0059 0.9736 0.2302
Ca ×1 at 0.9766 0.0582 0.7311
Ti ×1 at 0.5025 0.9995 0.4771
Ti ×1 at 0.4934 0.0036 0.9872
Sb ×1 at 0.0070 0.5132 0.4951
Sb ×1 at 0.0045 0.5134 0.9965
O ×1 at 0.6576 0.2501 0.5757
O ×1 at 0.7973 0.8030 0.9463
O ×1 at 0.2936 0.7260 0.0581
O ×1 at 0.1959 0.1193 0.4628
O ×1 at 0.7900 0.7904 0.5562
O ×1 at 0.2171 0.2339 0.0577
O ×1 at 0.1018 0.4737 0.7665
O ×1 at 0.7128 0.2987 0.9558
O ×1 at 0.5895 0.0373 0.2519
O ×1 at 0.3357 0.6686 0.4672
O ×1 at 0.9045 0.5620 0.2261
O ×1 at 0.3965 0.9643 0.7809
Volume 123.3 Å³ per formula unit, formation energy -28.28 eV per formula unit

---

### Ca2VSbO6
Space group P-1 (No. 2), 20 atoms in the conventional cell
Cell: a = 5.409 Å, b = 5.565 Å, c = 7.666 Å, α = 90.17 °, β = 90.15 °, γ = 90.04 °
Ca ×2 at 0.5165 0.4381 0.7499
Ca ×2 at 0.9949 0.9571 0.7498
V ×1 at 0.5000 0.0000 0.5000
V ×1 at 0.5000 0.0000 0.0000
Sb ×1 at 0.0000 0.5000 0.5000
Sb ×1 at 0.0000 0.5000 0.0000
O ×2 at 0.2903 0.3064 0.4528
O ×2 at 0.1916 0.7873 0.0501
O ×2 at 0.7067 0.6980 0.9552
O ×2 at 0.8060 0.2079 0.5454
O ×2 at 0.9017 0.4694 0.2497
O ×2 at 0.4231 0.0225 0.7500
Volume 115.4 Å³ per formula unit, formation energy -26.84 eV per formula unit

---

### Ca2WSbO6
Space group Pm (No. 6), 20 atoms in the conventional cell
Cell: a = 5.725 Å, b = 7.661 Å, c = 6.050 Å, β = 94.64 °
Ca ×1 at 0.5866 0.0000 0.5718
Ca ×1 at 0.4828 0.5000 0.5498
Ca ×1 at 0.0150 0.0000 0.0235
Ca ×1 at 0.9487 0.5000 0.9524
Sb ×2 at 0.4779 0.2366 0.0652
W ×2 at 0.0154 0.2477 0.4869
O ×2 at 0.6970 0.3049 0.3239
O ×2 at 0.1652 0.7011 0.1682
O ×2 at 0.3123 0.7828 0.5935
O ×2 at 0.8650 0.2076 0.7550
O ×1 at 0.5195 0.5000 0.9411
O ×1 at 0.9401 0.0000 0.3899
O ×1 at 0.4060 0.0000 0.2251
O ×1 at 0.0363 0.5000 0.5603
Volume 132.2 Å³ per formula unit, formation energy -24.21 eV per formula unit

---

### Ca2WSbO6
Space group P1 (No. 1), 10 atoms in the conventional cell
Cell: a = 5.503 Å, b = 5.666 Å, c = 5.961 Å, α = 74.16 °, β = 68.28 °, γ = 61.66 °
Ca ×1 at 0.7933 0.8952 0.6210
Ca ×1 at 0.3022 0.2913 0.1119
Sb ×1 at 0.5354 0.5686 0.4365
W ×1 at 0.0051 0.9524 0.0255
O ×1 at 0.8530 0.2461 0.2714
O ×1 at 0.0736 0.6643 0.8767
O ×1 at 0.3300 0.0026 0.8776
O ×1 at 0.7493 0.1966 0.8478
O ×1 at 0.2190 0.6526 0.3008
O ×1 at 0.6416 0.8824 0.2899
Volume 150.9 Å³ per formula unit, formation energy -23.90 eV per formula unit